Crystal structures of Sr4MgTi3O10 (calculated, ±7 meV/atom)

a) Cm, 267.5 Å³ per formula unit, energy above the lowest 19 meV/atom
   Sr: 5 to 12 O at 2.36–2.93 Å
   Mg: 4 O at 2.04 Å
   Ti: 5 to 6 O at 1.82–2.31 Å
   O: 0 to 2 Ti at 1.82–2.31 Å, 0 to 5 Sr at 2.36–2.93 Å, 0 to 2 Mg at 2.04 Å
b) Cm, 264.0 Å³ per formula unit, energy above the lowest 8 meV/atom
   Sr: 8 to 9 O at 2.37–2.76 Å
   Mg: 4 O at 2.06 Å
   Ti: 5 to 6 O at 1.84–2.27 Å
   O: 1 to 2 Ti at 1.84–2.27 Å, 0 to 5 Sr at 2.37–2.76 Å, 0 to 2 Mg at 2.06 Å
c) Pm, 244.1 Å³ per formula unit, energy above the lowest 0 meV/atom
   Sr: 6 to 12 O at 2.41–3.37 Å
   Mg: 3 O at 2.01 Å
   Ti: 5 to 6 O at 1.78–2.13 Å
   O: 1 to 2 Ti at 1.78–2.13 Å, 2 to 5 Sr at 2.41–3.37 Å, 0 to 2 Mg at 2.01 Å
d) I-4m2, 234.0 Å³ per formula unit, energy above the lowest 102 meV/atom
   Sr: 9 to 12 O at 2.43–3.05 Å
   Mg: 4 O at 2.14 Å
   Ti: 5 to 6 O at 1.84–2.03 Å
   O: 0 to 2 Ti at 1.84–2.03 Å, 4 to 5 Sr at 2.43–3.05 Å, 0 to 2 Mg at 2.14 Å

* * *

Crystal structures of Sr4MgY2Ru2O12

A) P1, 281.6 Å³ per formula unit, relative energy 18 meV/atom
   Sr: 9 to 10 O at 2.38–3.37 Å
   Y: 6 O at 2.12–2.44 Å
   Mg: 5 O at 1.96–2.09 Å
   Ru: 6 O at 1.92–2.15 Å
   O: 1 Ru at 1.92–2.15 Å, 1 Y at 2.12–2.44 Å, 2 to 4 Sr at 2.38–3.37 Å, 0 to 1 Mg at 1.96–2.09 Å

B) P1, 282.8 Å³ per formula unit, relative energy 0 meV/atom
   Sr: 9 O at 2.35–3.34 Å
   Y: 6 O at 2.11–2.61 Å
   Mg: 5 O at 1.93–2.25 Å
   Ru: 6 O at 1.90–2.13 Å
   O: 0 to 1 Mg at 1.93–2.25 Å, 1 Ru at 1.90–2.13 Å, 1 Y at 2.11–2.61 Å, 3 Sr at 2.35–3.34 Å

C) P1, 285.1 Å³ per formula unit, relative energy 20 meV/atom
   Sr: 7 to 11 O at 2.38–3.38 Å
   Y: 6 O at 2.14–2.63 Å
   Mg: 5 O at 1.96–2.22 Å
   Ru: 6 O at 1.93–2.15 Å
   O: 1 Ru at 1.93–2.15 Å, 1 Y at 2.14–2.63 Å, 2 to 4 Sr at 2.38–3.38 Å, 0 to 1 Mg at 1.96–2.22 Å

* * *

Crystal structures of Sr4N2BrCl

A) P2/m, 187.0 Å³ per formula unit, energy above the lowest 4 meV/atom
   Sr: 3 N at 2.61–2.62 Å, 2 Cl at 3.15 Å, 1 Br at 3.17 Å
   Sr: 3 N at 2.60 Å, 1 Cl at 3.16 Å, 2 Br at 3.17 Å
   Br: 6 Sr at 3.17 Å
   N: 6 Sr at 2.62 Å
   N: 6 Sr at 2.60 Å
   Cl: 6 Sr at 3.15 Å
B) R-3m, 186.6 Å³ per formula unit, energy above the lowest 0 meV/atom
   Sr: 3 N at 2.61 Å, 3 Cl at 3.10 Å
   Sr: 3 N at 2.62 Å, 3 Br at 3.22 Å
   Br: 6 Sr at 3.22 Å
   N: 6 Sr at 2.61 Å
   Cl: 6 Sr at 3.10 Å